Relaxed crystal structure (calculated, ±0.03 eV/atom)

### CoTi5Se10
Space group P-1 (No. 2), 16 atoms in the conventional cell
Cell: a = 6.124 Å, b = 6.880 Å, c = 8.490 Å, α = 106.02 °, β = 110.97 °, γ = 90.16 °
Ti ×2 at 0.3106 0.6023 0.6007; neighbours 6 Se at 2.51–2.59 Å
Ti ×1 at 0.5000 0.0000 0.0000; neighbours 6 Se at 2.54 Å
Ti ×2 at 0.0930 0.2038 0.2018; neighbours 6 Se at 2.53–2.60 Å
Co ×1 at 0.0000 0.5000 0.0000; neighbours 6 Se at 2.49–2.51 Å
Se ×2 at 0.3823 0.3564 0.0941; neighbours 1 Co at 2.49 Å, 3 Ti at 2.54–2.60 Å
Se ×2 at 0.1844 0.9549 0.6964; neighbours 3 Ti at 2.53–2.55 Å
Se ×2 at 0.9801 0.5602 0.3001; neighbours 1 Co at 2.51 Å, 3 Ti at 2.55–2.59 Å
Se ×2 at 0.7792 0.1531 0.8916; neighbours 1 Co at 2.50 Å, 3 Ti at 2.56–2.58 Å
Se ×2 at 0.5842 0.7571 0.4961; neighbours 3 Ti at 2.51–2.56 Å
Volume 318.9 Å³ per formula unit, formation energy -1.173 eV/atom